Crystal structures (calculated, ±0.05 eV per atom)

### Mg2Pm
Space group Fd-3m (No. 227), 24 atoms in the conventional cell, origin choice 2
Cell: a = 8.596 Å
Pm ×8 at 0.6250 0.6250 0.1250; neighbours 12 Mg at 3.56 Å, 4 Pm at 3.72 Å
Mg ×16 at 0.5000 0.5000 0.5000; neighbours 6 Mg at 3.04 Å, 6 Pm at 3.56 Å
Volume 79.4 Å³ per formula unit, formation energy −0.34 eV per formula unit
Same arrangement of atoms: GdFe2, Mg2Pr, YIr2, ZrFe2

### Mg3Pm
Space group Fm-3m (No. 225), 16 atoms in the conventional cell
Cell: a = 7.334 Å
Pm ×4 at 0.0000 0.5000 0.5000; neighbours 14 Mg at 3.18–3.67 Å
Mg ×4 at 0.5000 0.0000 0.0000; neighbours 8 Mg at 3.18 Å, 6 Pm at 3.67 Å
Mg ×8 at 0.2500 0.7500 0.7500; neighbours 4 Mg at 3.18 Å, 4 Pm at 3.18 Å
Volume 98.6 Å³ per formula unit, formation energy −0.50 eV per formula unit
Same arrangement of atoms: Mg3Pu, Na3Pu, EuCd3, KCd3

### Mg2PmPr
Space group Fm-3m (No. 225), 16 atoms in the conventional cell
Cell: a = 7.701 Å
Pm ×4 at 0.0000 0.0000 0.5000; neighbours 8 Mg at 3.33 Å, 6 Pr at 3.85 Å
Pr ×4 at 0.5000 0.0000 0.5000; neighbours 8 Mg at 3.33 Å, 6 Pm at 3.85 Å
Mg ×8 at 0.2500 0.7500 0.7500; neighbours 4 Pr at 3.33 Å, 4 Pm at 3.33 Å
Volume 114.2 Å³ per formula unit, formation energy −0.49 eV per formula unit
Same arrangement of atoms: TmLuIn2, YbAcCd2, Mg2SmSc, CaHoZn2

### MgPmRh2
Space group Fm-3m (No. 225), 16 atoms in the conventional cell
Cell: a = 6.575 Å
Pm ×4 at 0.5000 0.5000 0.5000; neighbours 8 Rh at 2.85 Å, 6 Mg at 3.29 Å, 12 Pm at 4.65 Å
Mg ×4 at 0.0000 0.0000 0.0000; neighbours 8 Rh at 2.85 Å, 6 Pm at 3.29 Å
Rh ×8 at 0.7500 0.2500 0.2500; neighbours 4 Mg at 2.85 Å, 4 Pm at 2.85 Å, 6 Rh at 3.29 Å
Volume 71.1 Å³ per formula unit, formation energy −2.36 eV per formula unit
Same arrangement of atoms: TbLuIr2, LuCo2Sn, TbPmIr2, DyLuRh2